# Relaxed crystal structures (calculated, from a machine-learned potential, ±1.2 kcal/mol per atom)

TiOs2Al
Space group Fm-3m (No. 225), 16 atoms in the conventional cell
Cell: a = 6.075 Å
Ti ×4 at 0.5000 0.5000 0.0000; neighbours 8 Os at 2.63 Å, 6 Al at 3.04 Å
Al ×4 at 0.5000 0.5000 0.5000; neighbours 8 Os at 2.63 Å, 6 Ti at 3.04 Å
Os ×8 at 0.7500 0.7500 0.2500; neighbours 4 Al at 2.63 Å, 4 Ti at 2.63 Å, 6 Os at 3.04 Å
Volume 56.1 Å³ per formula unit, formation energy -51 kcal/mol
Same arrangement of atoms: NbCo2Zn, MnPt2Al, LiHfPd2, Pd2AuBi

Mg3BN3
Space group P6_3/mmc (No. 194), 14 atoms in the conventional cell
Cell: a = 3.527 Å, c = 16.014 Å
Mg ×4 at 0.6667 0.3333 0.8771; neighbours 4 N at 2.03–2.13 Å
Mg ×2 at 0.0000 0.0000 0.2500; neighbours 3 N at 2.04 Å
B ×2 at 0.0000 0.0000 0.0000; neighbours 2 N at 1.34 Å
N ×4 at 0.0000 0.0000 0.9163; neighbours 1 B at 1.34 Å, 3 Mg at 2.13 Å
N ×2 at 0.6667 0.3333 0.7500; neighbours 5 Mg at 2.03 Å
Volume 86.3 Å³ per formula unit, formation energy -162 kcal/mol